Crystal structures of LaSe2 (computed, machine-learned potential, ±7 meV/atom)

1) P2_1/c, 83.2 Å³ per formula unit, relative energy 167 meV/atom; a = 4.465 Å, b = 8.370 Å, c = 9.442 Å, β = 109.4 °
   La (0.108, 0.774, 0.402): 9 Se at 2.90–3.99 Å
   Se (0.562, 0.510, 0.383): 1 Se at 2.45 Å, 5 La at 3.05–3.99 Å
   Se (0.780, 0.627, 0.107): 4 La at 2.90–3.10 Å

2) P4/nmm, 75.4 Å³ per formula unit, relative energy 40 meV/atom; a = 4.188 Å, c = 8.594 Å; origin choice 2
   La (0.250, 0.250, 0.725): 9 Se at 3.06–3.16 Å
   Se (0.250, 0.250, 0.366): 5 La at 3.06–3.09 Å
   Se (0.250, 0.750, 0.000): 4 La at 3.16 Å

3) P2_1/c, 76.5 Å³ per formula unit, relative energy 0 meV/atom; a = 8.538 Å, b = 4.240 Å, c = 8.457 Å, β = 90.1 °
   La (0.724, 0.779, 0.372): 9 Se at 3.00–3.28 Å
   Se (0.998, 0.324, 0.384): 1 Se at 2.46 Å, 4 La at 3.03–3.28 Å
   Se (0.634, 0.243, 0.625): 5 La at 3.00–3.21 Å